Crystal structures (calculated, machine-learned potential, ±0.7 kcal/mol per atom)

### Li3Ba7Ru4O20
Space group Cm (No. 8), 68 atoms in the conventional cell
Cell: a = 9.985 Å, b = 5.678 Å, c = 16.811 Å, β = 100.77 °
Ba ×2 at 0.0555 0.5000 0.7150
Ba ×2 at 0.4248 0.0000 0.2857
Ba ×2 at 0.9900 0.0000 0.0001
Ba ×2 at 0.2971 0.5000 0.4214
Ba ×2 at 0.1817 0.0000 0.5776
Ba ×2 at 0.2217 0.5000 0.1450
Ba ×2 at 0.2586 0.0000 0.8561
Li ×2 at 0.1475 0.5000 0.9232
Li ×2 at 0.3334 0.0000 0.0773
Li ×2 at 0.4896 0.0000 0.4994
Ru ×2 at 0.3665 0.5000 0.6292
Ru ×2 at 0.1130 0.0000 0.3706
Ru ×2 at 0.4122 0.5000 0.7962
Ru ×2 at 0.0683 0.0000 0.2041
O ×4 at 0.0040 0.2452 0.8574
O ×2 at 0.2650 0.5000 0.8483
O ×4 at 0.4763 0.2557 0.1419
O ×2 at 0.2168 0.0000 0.1534
O ×2 at 0.0416 0.0000 0.7161
O ×4 at 0.3142 0.7268 0.7107
O ×2 at 0.4378 0.5000 0.2835
O ×4 at 0.1654 0.7715 0.2894
O ×4 at 0.4308 0.7425 0.5739
O ×2 at 0.1909 0.5000 0.5694
O ×4 at 0.0482 0.7585 0.4267
O ×2 at 0.2885 0.0000 0.4307
O ×4 at 0.2393 0.2364 0.9989
Volume 468.1 Å³ per formula unit, formation energy −1623 kcal/mol

### Sr2TbHfO6
Space group Pn-3 (No. 201), 40 atoms in the conventional cell, origin choice 2
Cell: a = 8.282 Å
Sr ×2 at 0.2500 0.2500 0.2500
Sr ×6 at 0.7500 0.7500 0.2500
Tb ×4 at 0.0000 0.0000 0.0000
Hf ×4 at 0.5000 0.5000 0.5000
O ×24 at 0.9687 0.0368 0.2539
Volume 142.0 Å³ per formula unit, formation energy −808 kcal/mol

### Cu3V4O12
Space group R3 (No. 146), 57 atoms in the conventional cell
Cell: a = 10.204 Å, c = 6.262 Å
V ×3 at 0.0000 0.0000 0.5308
V ×9 at 0.8433 0.1747 0.1903
Cu ×9 at 0.6687 0.8402 0.3356
O ×9 at 0.7090 0.1062 0.4017
O ×9 at 0.1394 0.1616 0.6622
O ×9 at 0.9776 0.1423 0.3190
O ×9 at 0.5993 0.7057 0.5806
Volume 188.2 Å³ per formula unit, formation energy −829 kcal/mol

### LiVTeO5
Space group P2_12_12_1 (No. 19), 32 atoms in the conventional cell
Cell: a = 5.248 Å, b = 8.307 Å, c = 9.447 Å
Li ×4 at 0.5510 0.8803 0.9798
V ×4 at 0.0406 0.9767 0.1469
Te ×4 at 0.9510 0.1892 0.8491
O ×4 at 0.1851 0.1767 0.0811
O ×4 at 0.3652 0.9906 0.8122
O ×4 at 0.7847 0.1089 0.6848
O ×4 at 0.8438 0.0226 0.9640
O ×4 at 0.2178 0.8265 0.0917
Volume 103.0 Å³ per formula unit, formation energy −362 kcal/mol

* * *

Crystal structures (±5 kJ/mol per atom)

### Ce2Ni5Zn2
Space group R-3m (No. 166), 54 atoms in the conventional cell
Cell: a = 5.077 Å, c = 37.113 Å
Ce ×6 at 0.6667 0.3333 0.1874; neighbours 9 Ni at 2.86–3.22 Å, 3 Zn at 3.03 Å, 10 Ce at 3.31–5.08 Å
Ce ×6 at 0.6667 0.3333 0.2767; neighbours 12 Ni at 2.93–3.22 Å, 6 Zn at 3.30 Å, 8 Ce at 3.31–5.08 Å
Zn ×9 at 0.1667 0.3333 0.3333; neighbours 4 Zn at 2.54 Å, 4 Ni at 2.54 Å, 4 Ce at 3.30 Å
Zn ×3 at 0.3333 0.6667 0.1667; neighbours 6 Ni at 2.56 Å, 6 Ce at 3.03 Å
Ni ×18 at 0.1658 0.3316 0.2232; neighbours 6 Ni at 2.47–2.55 Å, 1 Zn at 2.56 Å, 5 Ce at 2.86–3.22 Å
Ni ×6 at 0.3333 0.6667 0.0559; neighbours 6 Ni at 2.49–2.93 Å, 3 Zn at 2.54 Å, 3 Ce at 2.93 Å
Ni ×6 at 0.6667 0.3333 0.0563; neighbours 6 Ni at 2.47–2.93 Å, 3 Zn at 2.55 Å, 3 Ce at 2.93 Å
Volume 138.1 Å³ per formula unit, formation energy -335 kJ/mol

---

### CoC2N2
Space group Cmce (No. 64), 40 atoms in the conventional cell
Cell: a = 6.924 Å, b = 7.022 Å, c = 13.077 Å
Co ×8 at 0.0000 0.6296 0.6195; neighbours 2 C at 1.87 Å, 2 N at 1.90 Å
C ×16 at 0.8110 0.4386 0.6199; neighbours 1 N at 1.16 Å, 1 Co at 1.87 Å
N ×16 at 0.6941 0.3203 0.6202; neighbours 1 C at 1.16 Å, 1 Co at 1.90 Å
Volume 79.5 Å³ per formula unit, formation energy 177 kJ/mol

---

### Ca3N2
Space group Pbcn (No. 60), 20 atoms in the conventional cell
Cell: a = 8.938 Å, b = 6.186 Å, c = 6.337 Å
Ca ×8 at 0.3471 0.6060 0.6051; neighbours 4 N at 2.41–2.58 Å
Ca ×4 at 0.5000 0.9548 0.2500; neighbours 4 N at 2.40–2.49 Å
N ×8 at 0.6119 0.7530 0.5317; neighbours 6 Ca at 2.40–2.58 Å
Volume 87.6 Å³ per formula unit, formation energy -392 kJ/mol

---

### Na2TeSe3
Space group C2/c (No. 15), 48 atoms in the conventional cell
Cell: a = 21.555 Å, b = 5.937 Å, c = 11.908 Å, β = 121.18 °
Na ×8 at 0.7481 0.5109 0.8756; neighbours 6 Se at 2.97–3.02 Å
Na ×8 at 0.5723 0.9675 0.1917; neighbours 6 Se at 2.98–3.45 Å
Te ×8 at 0.1071 0.9506 0.0072; neighbours 3 Se at 2.49–2.51 Å
Se ×8 at 0.7413 0.5098 0.6180; neighbours 1 Te at 2.49 Å, 5 Na at 2.97–3.45 Å
Se ×8 at 0.5897 0.0364 0.9579; neighbours 1 Te at 2.51 Å, 4 Na at 2.99–3.02 Å
Se ×8 at 0.4142 0.5319 0.8057; neighbours 1 Te at 2.50 Å, 3 Na at 2.98–3.02 Å
Volume 163.0 Å³ per formula unit, formation energy -434 kJ/mol